## Mixtures of solids and their lowest-energy products at 0 K (calculated)

PbS + PtS2: no products of lower energy found
5 Cs2Se + 8 PtSe2 → 3 Cs2Se3 + 4 CsPt2Se3   -3.22 ± 1.2 eV
Sc2S3 + OsS2: no products of lower energy found
PuF4 + 2 Mg → Pu + 2 MgF2   -4.37 ± 0.14 eV
PBr3 + BeBr2: no products of lower energy found
CoI2 + Sr → Co + SrI2   -4.98 ± 0.08 eV
InF3 + W: no products of lower energy found
Yb2S3 + Cu → YbS + CuYbS2   -0.37 ± 0.2 eV
MnI2 + PtI4: no products of lower energy found
HfCl4 + Zn: no products of lower energy found